Crystal structures (computed, machine-learned potential, ±0.7 kcal/mol per atom)

### C2N2O
Space group P6_3/m (No. 176), 30 atoms in the conventional cell
Cell: a = 9.125 Å, c = 5.307 Å
C ×6 at 0.3764 0.5278 0.2500; neighbours 1 O at 1.23 Å, 2 C at 1.45 Å
C ×6 at 0.2042 0.4976 0.2500; neighbours 1 N at 1.32 Å, 2 C at 1.45 Å
N ×6 at 0.0827 0.3370 0.2500; neighbours 1 N at 1.12 Å, 1 C at 1.32 Å
N ×6 at 0.9822 0.2006 0.2500; neighbours 1 N at 1.12 Å
O ×6 at 0.4106 0.4136 0.2500; neighbours 1 C at 1.23 Å
Volume 63.8 Å³ per formula unit, formation energy 18 kcal/mol

### RbK2NdBr6
Space group Fm-3m (No. 225), 40 atoms in the conventional cell
Cell: a = 11.978 Å
K ×8 at 0.2500 0.2500 0.7500
Rb ×4 at 0.0000 0.5000 0.0000; neighbours 6 Br at 3.16 Å
Nd ×4 at 0.5000 0.0000 0.5000; neighbours 6 Br at 2.83 Å
Br ×24 at 0.7364 0.5000 0.0000; neighbours 1 Nd at 2.83 Å, 1 Rb at 3.16 Å
Volume 429.7 Å³ per formula unit, formation energy -449 kcal/mol

### TiOF
Space group Pmmn (No. 59), 6 atoms in the conventional cell, origin choice 2
Cell: a = 3.253 Å, b = 3.770 Å, c = 5.528 Å
Ti ×2 at 0.2500 0.7500 0.6758; neighbours 4 O at 1.96–2.15 Å, 2 F at 2.02 Å
O ×2 at 0.7500 0.7500 0.4213; neighbours 4 Ti at 1.96–2.15 Å
F ×2 at 0.7500 0.7500 0.8935; neighbours 2 Ti at 2.02 Å
Volume 33.9 Å³ per formula unit, formation energy -228 kcal/mol